Crystal structures (calculated, ±0.05 eV/atom)

Cu3PF12
Space group I4/mmm (No. 139), 32 atoms in the conventional cell
Cell: a = 7.535 Å, c = 7.539 Å
Cu ×4 at 0.5000 0.0000 0.5000
Cu ×2 at 0.0000 0.0000 0.5000
P ×2 at 0.5000 0.5000 0.5000
F ×8 at 0.2659 0.5000 0.0000
F ×8 at 0.5000 0.2878 0.5000
F ×4 at 0.0000 0.0000 0.7907
F ×4 at 0.5000 0.0000 0.7500
Volume 214.0 Å³ per formula unit, formation energy -2.041 eV/atom

---

LiMg2
Space group P-3m1 (No. 164), 6 atoms in the conventional cell
Cell: a = 3.157 Å, c = 15.238 Å
Li ×2 at 0.3333 0.6667 0.5810
Mg ×2 at 0.3333 0.6667 0.9147
Mg ×2 at 0.6667 0.3333 0.7438
Volume 65.8 Å³ per formula unit, formation energy -0.013 eV/atom

---

Cs2ZnFeC6N6
Space group Fm-3m (No. 225), 64 atoms in the conventional cell
Cell: a = 10.359 Å
Cs ×8 at 0.2500 0.2500 0.7500
Zn ×4 at 0.0000 0.5000 0.5000
Fe ×4 at 0.5000 0.5000 0.5000
C ×24 at 0.0000 0.3175 0.0000
N ×24 at 0.7954 0.5000 0.5000
Volume 277.9 Å³ per formula unit, formation energy -0.220 eV/atom

---

MgMn6O7F5
Space group P1 (No. 1), 19 atoms in the conventional cell
Cell: a = 5.074 Å, b = 5.148 Å, c = 8.836 Å, α = 86.79 °, β = 87.43 °, γ = 76.24 °
Mg ×1 at 0.5278 0.9270 0.0529
Mn ×1 at 0.9967 0.0210 0.9826
Mn ×1 at 0.0264 0.9969 0.3310
Mn ×1 at 0.0209 0.0238 0.6447
Mn ×1 at 0.4963 0.4951 0.8206
Mn ×1 at 0.3379 0.4537 0.1688
Mn ×1 at 0.4893 0.5020 0.4985
O ×1 at 0.8793 0.8700 0.5020
O ×1 at 0.2997 0.7164 0.9764
O ×1 at 0.3325 0.7136 0.3313
O ×1 at 0.3258 0.7149 0.6588
O ×1 at 0.6523 0.2667 0.9939
O ×1 at 0.6965 0.3093 0.6604
O ×1 at 0.1726 0.1420 0.1404
F ×1 at 0.8358 0.7959 0.1711
F ×1 at 0.7986 0.8209 0.8683
F ×1 at 0.6986 0.2977 0.3289
F ×1 at 0.2105 0.2374 0.4730
F ×1 at 0.1747 0.1956 0.8035
Volume 223.7 Å³ per formula unit, formation energy -2.333 eV/atom